Mixtures of solids and their lowest-energy products at 0 K (calculated, machine-learned potential)

3 AgCl + Ac → 3 Ag + AcCl3
Formation energies (kcal/mol): AgCl -30.46; Ac 0.00; Ag 0.00; AcCl3 -265.03.
ΔE = 3×(0.00) + 1×(-265.03) − 3×(-30.46) − 1×(0.00) ≈ -174 ± 3 kcal/mol

BF3 + Ru: no products of lower energy found

ThBr4 + YbBr3: no products of lower energy found


Er2S3 + 3 Ba = 2 Er + 3 BaS   -2.74 ± 0.3 eV
P2S5 + 5 Eu = 2 P + 5 EuS   -23.37 ± 0.4 eV
Rh2S3 + 2 La = 2 Rh + La2S3   -9.54 ± 0.2 eV
YBr3 + BeBr2: no products of lower energy found
SrF2 + Co: no products of lower energy found
6 FeSe + 2 OsSe2 = Fe + 2 Os + 5 FeSe2   -1.08 ± 0.7 eV


RbI + BeI2: no products of lower energy found
RuF4 + LaF3: no products of lower energy found
SiCl4 + AsCl5: no products of lower energy found
SmI3 + NdI3: no products of lower energy found
CaSe + Eu -> Ca + EuSe   -0.10 ± 0.12 eV
DyI3 + LiI: no products of lower energy found
SrS + Dy: no products of lower energy found
3 PdSe + Cs2Se -> Cs2Pd3Se4   -1.54 ± 0.3 eV
LaBr3 + HoBr3: no products of lower energy found
ThO2 + Ac2O3: no products of lower energy found


AlF3 + Sn: no products of lower energy found

LaBr3 + Ac → La + AcBr3
Formation energies (kcal/mol): LaBr3 -212; Ac 0; La 0; AcBr3 -220.
ΔE = 1×(0) + 1×(-220) − 1×(-212) − 1×(0) = -8 ± 2 kcal/mol